Isostructural MgL2Pd2, L = Pr, Sm, Tb, Dy and Ho, P4/mbm (No. 127) (computed, ±0.05 eV per atom)

compound  a (Å)  c (Å)  volume per formula unit (Å³)  L–Pd distance (Å)  energy of formation (eV per formula unit)
MgPr2Pd2  7.732  3.927  117.4                         2.92               -3.63
MgSm2Pd2  7.666  3.860  113.4                         2.89               -3.68
MgTb2Pd2  7.630  3.768  109.7                         2.86               -3.82
MgDy2Pd2  7.617  3.739  108.5                         2.85               -3.88
MgHo2Pd2  7.612  3.709  107.5                         2.84               -3.94


Isostructural MgR2S4, R = La, Pr, Sm, Eu, Tb, Dy and Ho, I-42d (No. 122) (±0.03 eV/atom)

compound  a (Å)  c (Å)  R–S distance (Å)  formation energy (eV/atom)
MgLa2S4   8.366  8.919  2.81              -2.178
MgPr2S4   8.247  8.756  2.76              -2.139
MgSm2S4   8.174  8.613  2.72              -2.121
MgEu2S4   8.167  8.591  2.71              -1.853
MgTb2S4   8.105  8.502  2.69              -2.130
MgDy2S4   8.126  8.459  2.68              -2.136
MgHo2S4   8.107  8.423  2.67              -2.134


Isostructural MgA4Ir, A = La, Pr, Nd, Sm, Tb and Dy, F-43m (No. 216) (±0.05 eV per atom)

compound,a (Å),formation energy (eV per formula unit)
MgLa4Ir,14.359,−1.86
MgPr4Ir,14.048,−2.07
MgNd4Ir,13.975,−2.12
MgSm4Ir,13.871,−2.19
MgTb4Ir,13.699,−2.33
MgDy4Ir,13.628,−2.41


Isostructural MgQ4Ni, Q = La, Pr, Nd, Sm, Tb, Dy, Ho, Er, Tm and Lu, F-43m (No. 216) (±1.2 kcal/mol per atom)

| compound | a (Å) | formation energy from the elements (kcal/mol) |
| --- | --- | --- |
| MgLa4Ni | 14.280 | −20 |
| MgPr4Ni | 13.931 | −23 |
| MgNd4Ni | 13.857 | −24 |
| MgSm4Ni | 13.750 | −25 |
| MgTb4Ni | 13.591 | −27 |
| MgDy4Ni | 13.512 | −28 |
| MgHo4Ni | 13.460 | −29 |
| MgEr4Ni | 13.418 | −29 |
| MgTm4Ni | 13.380 | −29 |
| MgLu4Ni | 13.291 | −28 |